Crystal structures (calculated, machine-learned potential, ±0.7 kcal/mol per atom)

### Ba2Cu2La3NdO10
Space group Amm2 (No. 38), 36 atoms in the conventional cell
Cell: a = 5.833 Å, b = 9.598 Å, c = 9.557 Å
Ba ×4; neighbours 10 O at 2.92–3.02 Å
La ×2; neighbours 8 O at 2.37–2.62 Å
La ×4; neighbours 8 O at 2.36–2.64 Å
Nd ×2; neighbours 8 O at 2.31–2.59 Å
Cu ×2; neighbours 4 O at 1.93 Å
Cu ×2; neighbours 4 O at 1.93 Å
O ×4; neighbours 1 Cu at 1.94 Å, 1 Nd at 2.31 Å, 2 La at 2.64 Å, 2 Ba at 2.95 Å
O ×4; neighbours 1 Cu at 1.93 Å, 3 La at 2.37–2.62 Å, 2 Ba at 2.97 Å
O ×8; neighbours 1 Cu at 1.93 Å, 2 La at 2.36–2.62 Å, 1 Nd at 2.59 Å, 2 Ba at 2.92–3.02 Å
O ×4; neighbours 1 Nd at 2.49 Å, 3 La at 2.49–2.53 Å, 2 Ba at 2.92 Å
Volume 267.5 Å³ per formula unit, formation energy -1223 kcal/mol

### CsNdP4O12
Space group P2_1 (No. 4), 36 atoms in the conventional cell
Cell: a = 7.118 Å, b = 9.163 Å, c = 8.750 Å, β = 99.56 °
Cs ×2; neighbours 11 O at 3.01–3.90 Å
Nd ×2; neighbours 8 O at 2.36–2.53 Å
P ×2; neighbours 4 O at 1.48–1.60 Å
P ×2; neighbours 4 O at 1.47–1.61 Å
P ×2; neighbours 4 O at 1.48–1.61 Å
P ×2; neighbours 4 O at 1.48–1.59 Å
O ×2; neighbours 1 P at 1.48 Å, 1 Nd at 2.53 Å, 1 Cs at 3.01 Å
O ×2; neighbours 1 P at 1.49 Å, 1 Nd at 2.47 Å, 2 Cs at 3.39–3.59 Å
O ×2; neighbours 2 P at 1.59–1.61 Å, 1 Cs at 3.46 Å
O ×2; neighbours 1 P at 1.48 Å, 1 Nd at 2.45 Å, 1 Cs at 3.17 Å
O ×2; neighbours 1 P at 1.47 Å, 1 Nd at 2.39 Å, 1 Cs at 3.90 Å
O ×2; neighbours 2 P at 1.59 Å, 1 Cs at 3.14 Å
O ×2; neighbours 2 P at 1.59 Å
O ×2; neighbours 1 P at 1.48 Å, 1 Nd at 2.39 Å, 1 Cs at 3.22 Å
O ×2; neighbours 1 P at 1.48 Å, 1 Nd at 2.41 Å, 1 Cs at 3.22 Å
O ×2; neighbours 2 P at 1.59 Å
O ×2; neighbours 1 P at 1.48 Å, 1 Nd at 2.50 Å, 1 Cs at 3.74 Å
O ×2; neighbours 1 P at 1.48 Å, 1 Nd at 2.36 Å, 1 Cs at 3.48 Å
Volume 281.4 Å³ per formula unit, formation energy -1153 kcal/mol

---

Crystal structures (±1.2 kcal/mol per atom)

### Na3Y2Sc2P3S3O24
Space group P1 (No. 1), 111 atoms in the conventional cell
Cell: a = 8.796 Å, b = 8.802 Å, c = 22.525 Å, α = 89.95 °, β = 89.72 °, γ = 60.49 °
Na: neighbours 5 to 8 O at 2.27–3.00 Å
Y: neighbours 6 to 8 O at 2.14–2.61 Å
Sc: neighbours 6 O at 1.96–2.25 Å
P: neighbours 4 O at 1.51–1.57 Å
S: neighbours 4 O at 1.46–1.48 Å
O: neighbours 0 to 1 P at 1.51–1.57 Å, 0 to 1 Sc at 1.96–2.25 Å, 0 to 2 Na at 2.27–3.00 Å, 0 to 1 S at 1.46–1.48 Å, 0 to 2 Y at 2.14–2.61 Å
Volume 505.9 Å³ per formula unit, formation energy -2341 kcal/mol

### PrPd2As2
Space group I4/mmm (No. 139), 10 atoms in the conventional cell
Cell: a = 4.243 Å, c = 10.284 Å
Pr ×2 at 0.5000 0.5000 0.5000; neighbours 10 As at 3.24–3.92 Å, 8 Pd at 3.33 Å, 4 Pr at 4.24 Å
As ×4 at 0.5000 0.5000 0.8811; neighbours 1 As at 2.44 Å, 4 Pd at 2.51 Å, 5 Pr at 3.24–3.92 Å
Pd ×4 at 0.0000 0.5000 0.7500; neighbours 4 As at 2.51 Å, 4 Pd at 3.00 Å, 4 Pr at 3.33 Å
Volume 92.6 Å³ per formula unit, formation energy -114 kcal/mol
Same arrangement of atoms: EuIr2Si2, PrPd2P2, DyCo2Si2, PrNi2Ge2

### Ba3In2N4
Space group Pnna (No. 52), 36 atoms in the conventional cell
Cell: a = 6.412 Å, b = 11.173 Å, c = 10.138 Å
Ba ×8 at 0.1103 0.1566 0.9143; neighbours 6 N at 2.66–3.44 Å
Ba ×4 at 0.2500 0.5000 0.9026; neighbours 6 N at 2.86–3.06 Å
In ×4 at 0.2500 0.5000 0.2318; neighbours 4 N at 2.18–2.20 Å, 2 In at 2.87 Å
In ×4 at 0.1485 0.2500 0.2500; neighbours 4 N at 2.20–2.27 Å, 2 In at 2.87 Å
N ×8 at 0.3741 0.3505 0.1184; neighbours 2 In at 2.18–2.27 Å, 5 Ba at 2.66–3.44 Å
N ×8 at 0.9950 0.4083 0.3358; neighbours 2 In at 2.20 Å, 4 Ba at 2.69–3.06 Å
Volume 181.6 Å³ per formula unit, formation energy -87 kcal/mol